## Crystal structures (computed, ±0.05 eV per atom)

Na2AgAs
Space group Cmcm (No. 63), 16 atoms in the conventional cell
Cell: a = 8.740 Å, b = 7.360 Å, c = 5.583 Å
Na ×8 at 0.8232 0.1445 0.7500; neighbours 4 As at 3.01–3.23 Å, 7 Na at 3.09–3.90 Å, 4 Ag at 3.33–3.34 Å
Ag ×4 at 0.5000 0.0000 0.5000; neighbours 2 As at 2.53 Å, 2 Ag at 2.79 Å, 8 Na at 3.33–3.34 Å
As ×4 at 0.5000 0.7131 0.2500; neighbours 2 Ag at 2.53 Å, 8 Na at 3.01–3.23 Å
Volume 89.8 Å³ per formula unit, formation energy -1.70 eV per formula unit

CaZn
Space group P4/nmm (No. 129), 4 atoms in the conventional cell, origin choice 2
Cell: a = 3.567 Å, c = 8.183 Å
Ca ×2 at 0.2500 0.2500 0.6875; neighbours 5 Zn at 3.18 Å, 8 Ca at 3.57–3.97 Å
Zn ×2 at 0.2500 0.2500 0.0767; neighbours 4 Zn at 2.82 Å, 5 Ca at 3.18 Å
Volume 52.1 Å³ per formula unit, formation energy -0.15 eV per formula unit

Li2FeO2
Space group Immm (No. 71), 10 atoms in the conventional cell
Cell: a = 2.906 Å, b = 3.643 Å, c = 9.549 Å
Li ×4 at 0.5000 0.0000 0.7145; neighbours 4 O at 1.94–1.98 Å
Fe ×2 at 0.5000 0.0000 0.0000; neighbours 4 O at 2.01 Å
O ×4 at 0.5000 0.5000 0.6448; neighbours 4 Li at 1.94–1.98 Å, 2 Fe at 2.01 Å
Volume 50.5 Å³ per formula unit, formation energy -9.27 eV per formula unit

SrYb3
Space group Pm-3m (No. 221), 4 atoms in the conventional cell
Cell: a = 5.616 Å
Sr ×1 at 0.0000 0.0000 0.0000; neighbours 12 Yb at 3.97 Å
Yb ×3 at 0.0000 0.5000 0.5000; neighbours 8 Yb at 3.97 Å, 4 Sr at 3.97 Å
Volume 177.1 Å³ per formula unit, formation energy 0.10 eV per formula unit

CuPb2PSO9
Space group P2_1/m (No. 11), 28 atoms in the conventional cell
Cell: a = 8.160 Å, b = 5.609 Å, c = 8.418 Å, β = 111.72 °
Cu ×2 at 0.5000 0.5000 0.5000; neighbours 6 O at 1.80–2.42 Å
P ×2 at 0.5195 0.2500 0.8308; neighbours 4 O at 1.50–1.57 Å
Pb ×2 at 0.2092 0.7500 0.7434; neighbours 7 O at 2.40–2.88 Å
Pb ×2 at 0.7719 0.7500 0.8784; neighbours 10 O at 2.39–2.95 Å
S ×2 at 0.9500 0.2500 0.6854; neighbours 4 O at 1.46–1.50 Å
O ×4 at 0.4896 0.4799 0.7169; neighbours 1 P at 1.57 Å, 1 Cu at 1.86 Å, 2 Pb at 2.67–2.82 Å
O ×2 at 0.7128 0.2500 0.9521; neighbours 1 P at 1.53 Å, 3 Pb at 2.40–2.95 Å
O ×2 at 0.3896 0.2500 0.9190; neighbours 1 P at 1.50 Å, 1 Pb at 2.51 Å
O ×4 at 0.9978 0.4650 0.7985; neighbours 1 S at 1.50 Å, 3 Pb at 2.52–2.93 Å
O ×2 at 0.0505 0.2500 0.5733; neighbours 1 S at 1.46 Å, 1 Pb at 2.72 Å
O ×2 at 0.7597 0.2500 0.5861; neighbours 1 S at 1.47 Å, 2 Cu at 2.42 Å, 1 Pb at 2.88 Å
O ×2 at 0.3518 0.2500 0.4275; neighbours 2 Cu at 1.80 Å, 1 Pb at 2.39 Å
Volume 179.0 Å³ per formula unit, formation energy -22.58 eV per formula unit

MgFe8O14F2
Space group P1 (No. 1), 25 atoms in the conventional cell
Cell: a = 4.980 Å, b = 5.002 Å, c = 11.867 Å, α = 86.63 °, β = 86.50 °, γ = 75.91 °
Mg ×1 at 0.2462 0.2432 0.6319; neighbours 4 O at 1.89–2.04 Å
Fe ×1 at 0.0612 0.0779 0.9928; neighbours 4 O at 1.86–1.97 Å, 1 F at 2.07 Å
Fe ×1 at 0.9478 0.9460 0.7626; neighbours 5 O at 1.79–2.09 Å
Fe ×1 at 0.0048 0.0069 0.4896; neighbours 5 O at 1.93–2.09 Å, 1 F at 1.97 Å
Fe ×1 at 0.0281 0.0483 0.2500; neighbours 4 O at 1.87–1.96 Å, 1 F at 2.06 Å
Fe ×1 at 0.4901 0.4949 0.8833; neighbours 6 O at 1.80–2.15 Å
Fe ×1 at 0.4219 0.4305 0.3536; neighbours 5 O at 1.77–1.92 Å
Fe ×1 at 0.4847 0.4337 0.1191; neighbours 5 O at 1.75–1.90 Å, 1 F at 2.04 Å
Fe ×1 at 0.5897 0.5908 0.6505; neighbours 4 O at 1.81–2.01 Å, 1 F at 1.92 Å
O ×1 at 0.8145 0.2158 0.8756; neighbours 3 Fe at 1.86–1.93 Å
O ×1 at 0.7756 0.2015 0.3713; neighbours 3 Fe at 1.87–1.93 Å
O ×1 at 0.7881 0.1529 0.1215; neighbours 3 Fe at 1.80–1.97 Å
O ×1 at 0.8387 0.2355 0.6282; neighbours 3 Fe at 1.93–2.09 Å, 1 Mg at 2.04 Å
O ×1 at 0.3095 0.2972 0.0059; neighbours 3 Fe at 1.86–2.00 Å
O ×1 at 0.3747 0.3839 0.7568; neighbours 2 Fe at 1.80–2.01 Å, 1 Mg at 1.89 Å
O ×1 at 0.2679 0.2758 0.4704; neighbours 2 Fe at 1.77–2.09 Å, 1 Mg at 1.91 Å
O ×1 at 0.2798 0.2735 0.2330; neighbours 3 Fe at 1.87–1.92 Å
O ×1 at 0.6260 0.6137 0.0082; neighbours 2 Fe at 1.76–1.85 Å
O ×1 at 0.7129 0.7254 0.7701; neighbours 3 Fe at 1.79–2.15 Å
O ×1 at 0.5955 0.5868 0.2309; neighbours 2 Fe at 1.75–1.88 Å
O ×1 at 0.2041 0.8118 0.8814; neighbours 3 Fe at 1.86–1.94 Å
O ×1 at 0.2332 0.8418 0.6279; neighbours 3 Fe at 1.93–2.08 Å, 1 Mg at 2.03 Å
O ×1 at 0.1917 0.7824 0.3677; neighbours 3 Fe at 1.86–1.94 Å
F ×1 at 0.7548 0.7590 0.5235; neighbours 2 Fe at 1.92–1.97 Å
F ×1 at 0.1666 0.7793 0.1219; neighbours 3 Fe at 2.04–2.07 Å
Volume 285.9 Å³ per formula unit, formation energy -38.48 eV per formula unit

Li4MnW3O12
Space group P1 (No. 1), 20 atoms in the conventional cell
Cell: a = 5.104 Å, b = 5.484 Å, c = 7.455 Å, α = 95.13 °, β = 90.35 °, γ = 90.49 °
Li ×1 at 0.9975 0.4372 0.3116; neighbours 6 O at 1.93–2.45 Å
Li ×1 at 0.5050 0.8955 0.7675; neighbours 5 O at 1.91–2.27 Å
Li ×1 at 0.0117 0.5664 0.6959; neighbours 5 O at 1.90–2.48 Å
Li ×1 at 0.4914 0.8960 0.3211; neighbours 6 O at 1.93–2.19 Å
Mn ×1 at 0.5007 0.4851 0.4973; neighbours 6 O at 2.05–2.23 Å
W ×1 at 0.0005 0.9677 0.0192; neighbours 6 O at 1.78–2.17 Å
W ×1 at 0.0151 0.0116 0.5257; neighbours 6 O at 1.86–2.29 Å
W ×1 at 0.4888 0.4507 0.9963; neighbours 6 O at 1.80–2.28 Å
O ×1 at 0.2914 0.1718 0.4207; neighbours 1 W at 1.87 Å, 2 Li at 1.93–2.29 Å, 1 Mn at 2.05 Å
O ×1 at 0.1320 0.0082 0.7620; neighbours 2 W at 1.86–2.07 Å, 1 Li at 2.01 Å
O ×1 at 0.2972 0.8196 0.0696; neighbours 2 W at 1.78–2.28 Å, 1 Li at 2.12 Å
O ×1 at 0.1744 0.7134 0.4409; neighbours 1 W at 1.89 Å, 3 Li at 1.93–2.29 Å, 1 Mn at 2.15 Å
O ×1 at 0.8126 0.7049 0.9251; neighbours 2 W at 1.81–2.25 Å, 2 Li at 2.08–2.27 Å
O ×1 at 0.3806 0.5413 0.7754; neighbours 1 W at 1.85 Å, 2 Li at 1.98–2.04 Å, 1 Mn at 2.16 Å
O ×1 at 0.6296 0.5335 0.2170; neighbours 1 W at 1.81 Å, 2 Li at 2.09–2.19 Å, 1 Mn at 2.23 Å
O ×1 at 0.1831 0.3078 0.0622; neighbours 2 W at 1.83–2.08 Å, 1 Li at 2.16 Å
O ×1 at 0.8442 0.3123 0.5468; neighbours 1 W at 1.87 Å, 2 Li at 1.90–2.09 Å, 1 Mn at 2.05 Å
O ×1 at 0.6803 0.1851 0.9278; neighbours 2 W at 1.80–2.17 Å, 1 Li at 2.09 Å
O ×1 at 0.8596 0.0115 0.2370; neighbours 2 W at 1.78–2.29 Å, 2 Li at 2.10–2.45 Å
O ×1 at 0.7041 0.8379 0.5522; neighbours 1 W at 1.87 Å, 3 Li at 1.91–2.48 Å, 1 Mn at 2.19 Å
Volume 207.8 Å³ per formula unit, formation energy -45.84 eV per formula unit

Ag2SeO2
Space group P1 (No. 1), 20 atoms in the conventional cell
Cell: a = 5.948 Å, b = 6.941 Å, c = 8.134 Å, α = 84.41 °, β = 88.57 °, γ = 75.54 °
Ag ×1 at 0.4726 0.4524 0.6722; neighbours 4 O at 2.28–2.58 Å
Ag ×1 at 0.1544 0.3392 0.9251; neighbours 3 O at 2.15–2.27 Å
Ag ×1 at 0.5462 0.4145 0.2277; neighbours 1 O at 2.40 Å
Ag ×1 at 0.7791 0.7208 0.9088; neighbours 4 O at 2.29–2.71 Å
Ag ×1 at 0.5724 0.7682 0.3917; neighbours 3 O at 2.15–2.73 Å
Ag ×1 at 0.6732 0.0380 0.6088; neighbours 3 O at 2.24–2.45 Å
Ag ×1 at 0.2057 0.8506 0.7686; neighbours 2 O at 2.19–2.51 Å, 1 Se at 2.51 Å
Ag ×1 at 0.9543 0.5445 0.6136; neighbours 3 O at 2.19–2.72 Å
Se ×1 at 0.2205 0.8942 0.0711; neighbours 1 O at 1.77 Å, 1 Se at 2.40 Å, 1 Ag at 2.51 Å
Se ×1 at 0.1060 0.6402 0.2505; neighbours 1 O at 1.75 Å, 1 Se at 2.40 Å
Se ×1 at 0.6938 0.1588 0.0012; neighbours 2 O at 1.74–1.77 Å
Se ×1 at 0.0980 0.1661 0.4108; neighbours 3 O at 1.69–1.71 Å
O ×1 at 0.5162 0.8178 0.1297; neighbours 1 Se at 1.77 Å, 2 Ag at 2.15–2.39 Å
O ×1 at 0.6084 0.7332 0.6573; neighbours 6 Ag at 2.16–2.51 Å
O ×1 at 0.4753 0.1354 0.8661; neighbours 1 Se at 1.77 Å, 3 Ag at 2.15–2.58 Å
O ×1 at 0.8108 0.2654 0.4485; neighbours 1 Se at 1.71 Å, 2 Ag at 2.25–2.40 Å
O ×1 at 0.2247 0.2851 0.5431; neighbours 1 Se at 1.71 Å, 2 Ag at 2.21–2.41 Å
O ×1 at 0.9674 0.5069 0.1322; neighbours 1 Se at 1.75 Å, 2 Ag at 2.25–2.35 Å
O ×1 at 0.7844 0.3367 0.8680; neighbours 1 Se at 1.74 Å, 4 Ag at 2.27–2.72 Å
O ×1 at 0.1367 0.9319 0.5050; neighbours 1 Se at 1.69 Å, 2 Ag at 2.19–2.73 Å
Volume 80.9 Å³ per formula unit, formation energy -1.38 eV per formula unit

---

## Crystal structures (±1.2 kcal/mol per atom)

### KMg6Mo
Space group P-6m2 (No. 187), 8 atoms in the conventional cell
Cell: a = 6.370 Å, c = 5.086 Å
K ×1 at 0.6667 0.3333 0.5000
Mg ×3 at 0.1822 0.3643 0.5000
Mg ×3 at 0.8409 0.6817 0.0000
Mo ×1 at 0.3333 0.6667 0.0000
Volume 178.7 Å³ per formula unit, formation energy 70 kcal/mol

---

### Ca6Al6H2Si3O24
Space group P1 (No. 1), 82 atoms in the conventional cell
Cell: a = 7.579 Å, b = 7.725 Å, c = 19.031 Å, α = 97.90 °, β = 97.41 °, γ = 109.63 °
Ca: neighbours 6 to 7 O at 2.21–3.13 Å
Al: neighbours 4 O at 1.71–1.79 Å
Si: neighbours 4 O at 1.60–1.66 Å
H: neighbours 1 O at 0.95 Å
O: neighbours 0 to 2 Si at 1.60–1.66 Å, 0 to 2 Al at 1.71–1.79 Å, 1 to 3 Ca at 2.21–3.13 Å, 0 to 1 H at 0.95 Å, 0 to 1 O at 1.55 Å
Volume 510.5 Å³ per formula unit, formation energy -2887 kcal/mol

---

### ThO2
Space group Pnma (No. 62), 12 atoms in the conventional cell
Cell: a = 6.120 Å, b = 3.727 Å, c = 7.063 Å
Th ×4 at 0.7498 0.2500 0.3970
O ×4 at 0.6387 0.2500 0.0748
O ×4 at 0.4803 0.7500 0.3396
Volume 40.3 Å³ per formula unit, formation energy -286 kcal/mol